Crystal structure (calculated, ±3 kJ/mol per atom)

LiNiBO3
Space group P1 (No. 1), 18 atoms in the conventional cell
Cell: a = 3.014 Å, b = 7.943 Å, c = 7.946 Å, α = 60.02 °, β = 88.84 °, γ = 88.12 °
Li ×1 at 0.5362 0.3588 0.6071; neighbours 4 O at 1.92–1.98 Å
Li ×1 at 0.5402 0.6059 0.0339; neighbours 4 O at 1.92–1.97 Å
Li ×1 at 0.5361 0.0329 0.3593; neighbours 4 O at 1.92–1.98 Å
Ni ×1 at 0.0214 0.7157 0.3166; neighbours 5 O at 1.97–2.06 Å
Ni ×1 at 0.0244 0.9672 0.7164; neighbours 5 O at 1.97–2.09 Å
Ni ×1 at 0.0668 0.3150 0.9673; neighbours 5 O at 1.97–2.09 Å
B ×1 at 0.0375 0.3326 0.3334; neighbours 3 O at 1.38 Å
B ×1 at 0.5374 0.9988 0.0006; neighbours 3 O at 1.38 Å
B ×1 at 0.5375 0.6660 0.6670; neighbours 3 O at 1.37 Å
O ×1 at 0.4991 0.0870 0.8012; neighbours 1 B at 1.38 Å, 1 Li at 1.93 Å, 2 Ni at 2.04–2.09 Å
O ×1 at 0.0507 0.4339 0.1333; neighbours 1 B at 1.38 Å, 2 Li at 1.92 Å, 1 Ni at 1.97 Å
O ×1 at 0.0388 0.4309 0.4352; neighbours 1 B at 1.38 Å, 2 Li at 1.92 Å, 1 Ni at 1.97 Å
O ×1 at 0.5110 0.7488 0.4689; neighbours 1 B at 1.37 Å, 1 Li at 1.98 Å, 2 Ni at 2.03 Å
O ×1 at 0.5392 0.7819 0.7498; neighbours 1 B at 1.37 Å, 1 Li at 1.97 Å, 2 Ni at 2.03 Å
O ×1 at 0.5264 0.7990 0.1135; neighbours 1 B at 1.38 Å, 1 Li at 1.93 Å, 2 Ni at 2.06 Å
O ×1 at 0.5872 0.1105 0.0872; neighbours 1 B at 1.38 Å, 1 Li at 1.93 Å, 2 Ni at 2.05–2.09 Å
O ×1 at 0.0229 0.1326 0.4319; neighbours 1 B at 1.38 Å, 2 Li at 1.92 Å, 1 Ni at 1.97 Å
O ×1 at 0.5624 0.4673 0.7825; neighbours 1 B at 1.37 Å, 1 Li at 1.98 Å, 2 Ni at 2.03 Å
Volume 54.9 Å³ per formula unit, formation energy -1256 kJ/mol

Crystal structures (±0.03 eV/atom)

### Al2PO7
Space group C2/m (No. 12), 40 atoms in the conventional cell
Cell: a = 12.230 Å, b = 9.239 Å, c = 4.908 Å, β = 111.45 °
Al ×4 at 0.0000 0.2614 0.5000; neighbours 4 O at 1.73–1.80 Å
Al ×4 at 0.6902 0.5000 0.4268; neighbours 5 O at 1.73–2.23 Å
P ×4 at 0.8519 0.5000 0.0712; neighbours 4 O at 1.52 Å
O ×4 at 0.7390 0.5000 0.1368; neighbours 1 P at 1.53 Å, 1 Al at 1.73 Å
O ×4 at 0.8180 0.5000 0.7402; neighbours 1 P at 1.52 Å, 1 Al at 1.75 Å
O ×8 at 0.9241 0.6345 0.1965; neighbours 1 P at 1.52 Å, 1 Al at 1.73 Å
O ×4 at 0.5519 0.5000 0.6237; neighbours 1 O at 1.40 Å, 1 Al at 2.23 Å
O ×8 at 0.1099 0.1635 0.4119; neighbours 2 Al at 1.79 Å
Volume 129.0 Å³ per formula unit, formation energy -2.288 eV/atom

---

### Mn6OF11
Space group P2 (No. 3), 36 atoms in the conventional cell
Cell: a = 4.858 Å, b = 5.746 Å, c = 15.939 Å, β = 91.38 °
Mn ×2 at 0.9690 0.1892 0.6690; neighbours 1 O at 2.03 Å, 5 F at 2.07–2.47 Å
Mn ×1 at 0.0000 0.8179 0.5000; neighbours 6 F at 2.08–2.17 Å
Mn ×1 at 0.0000 0.1720 0.0000; neighbours 6 F at 2.08–2.16 Å
Mn ×2 at 0.9832 0.8310 0.8310; neighbours 6 F at 2.06–2.15 Å
Mn ×2 at 0.4999 0.3351 0.8284; neighbours 5 F at 2.06–2.21 Å, 1 O at 2.08 Å
Mn ×1 at 0.5000 0.3216 0.5000; neighbours 6 F at 2.05–2.16 Å
Mn ×2 at 0.4992 0.6429 0.3312; neighbours 1 O at 1.78 Å, 5 F at 1.97–2.10 Å
Mn ×1 at 0.5000 0.6689 0.0000; neighbours 6 F at 2.07–2.16 Å
O ×2 at 0.7008 0.4206 0.7185; neighbours 3 Mn at 1.78–2.08 Å
F ×2 at 0.7809 0.0975 0.5541; neighbours 3 Mn at 2.05–2.12 Å
F ×2 at 0.7585 0.1036 0.8903; neighbours 3 Mn at 2.06–2.14 Å
F ×2 at 0.7993 0.1154 0.2234; neighbours 3 Mn at 2.07–2.14 Å
F ×2 at 0.7526 0.8660 0.3859; neighbours 3 Mn at 1.97–2.47 Å
F ×2 at 0.7419 0.8979 0.7191; neighbours 3 Mn at 2.03–2.17 Å
F ×2 at 0.7779 0.8929 0.0583; neighbours 3 Mn at 2.07–2.16 Å
F ×2 at 0.7400 0.3914 0.3939; neighbours 3 Mn at 2.10–2.12 Å
F ×2 at 0.7173 0.6061 0.5598; neighbours 3 Mn at 2.06–2.16 Å
F ×2 at 0.7265 0.6064 0.8921; neighbours 3 Mn at 2.06–2.15 Å
F ×2 at 0.7310 0.3932 0.0605; neighbours 3 Mn at 2.08–2.16 Å
F ×2 at 0.7419 0.6205 0.2298; neighbours 3 Mn at 2.03–2.21 Å
Volume 222.4 Å³ per formula unit, formation energy -2.852 eV/atom

---

### MgFe4O4F4
Space group P1 (No. 1), 13 atoms in the conventional cell
Cell: a = 5.294 Å, b = 5.664 Å, c = 5.692 Å, α = 89.98 °, β = 89.25 °, γ = 70.23 °
Mg ×1 at 0.5803 0.7449 0.0686; neighbours 1 F at 1.95 Å, 4 O at 1.97–2.10 Å
Fe ×1 at 0.5188 0.5126 0.5427; neighbours 2 O at 1.99 Å, 4 F at 2.08–2.24 Å
Fe ×1 at 0.9914 0.1387 0.8218; neighbours 3 O at 1.94–1.96 Å, 3 F at 1.97–2.11 Å
Fe ×1 at 0.0331 0.8747 0.2828; neighbours 3 O at 2.00–2.12 Å, 3 F at 2.01–2.27 Å
Fe ×1 at 0.4454 0.2835 0.0226; neighbours 4 O at 1.88–2.04 Å, 1 F at 2.00 Å
O ×1 at 0.7707 0.9883 0.0004; neighbours 3 Fe at 1.94–2.09 Å, 1 Mg at 2.00 Å
O ×1 at 0.6861 0.4504 0.8583; neighbours 3 Fe at 1.96–2.04 Å, 1 Mg at 1.97 Å
O ×1 at 0.3432 0.5576 0.2309; neighbours 3 Fe at 1.88–2.00 Å, 1 Mg at 2.10 Å
O ×1 at 0.2449 0.0622 0.0801; neighbours 3 Fe at 1.92–2.12 Å, 1 Mg at 2.06 Å
F ×1 at 0.2295 0.8518 0.6384; neighbours 3 Fe at 1.97–2.27 Å
F ×1 at 0.2417 0.3442 0.7233; neighbours 3 Fe at 2.00–2.24 Å
F ×1 at 0.7656 0.6842 0.3674; neighbours 1 Mg at 1.95 Å, 2 Fe at 2.10 Å
F ×1 at 0.8160 0.1632 0.4875; neighbours 3 Fe at 2.01–2.11 Å
Volume 160.6 Å³ per formula unit, formation energy -2.191 eV/atom

---

### K2NiP2O7
Space group P2_1 (No. 4), 96 atoms in the conventional cell
Cell: a = 8.296 Å, b = 17.555 Å, c = 9.175 Å, β = 91.26 °
K ×2 at 0.9380 0.9323 0.2502; neighbours 9 O at 2.74–3.45 Å
K ×2 at 0.2709 0.5358 0.4978; neighbours 9 O at 2.67–3.54 Å
K ×2 at 0.6855 0.7739 0.4043; neighbours 6 O at 2.71–3.37 Å
K ×2 at 0.4474 0.8898 0.7470; neighbours 9 O at 2.71–3.50 Å
K ×2 at 0.7871 0.2981 0.4996; neighbours 9 O at 2.57–3.55 Å
K ×2 at 0.7532 0.6787 0.9970; neighbours 8 O at 2.66–3.41 Å
K ×2 at 0.2039 0.0389 0.7074; neighbours 7 O at 2.58–3.34 Å
K ×2 at 0.3069 0.1032 0.3823; neighbours 8 O at 2.61–3.52 Å
Ni ×2 at 0.8828 0.0382 0.9177; neighbours 6 O at 2.01–2.07 Å
Ni ×2 at 0.1024 0.7931 0.9130; neighbours 6 O at 2.01–2.14 Å
Ni ×2 at 0.3974 0.7934 0.0796; neighbours 6 O at 2.00–2.13 Å
Ni ×2 at 0.5967 0.0397 0.0755; neighbours 6 O at 2.02–2.13 Å
P ×2 at 0.5778 0.4318 0.6862; neighbours 4 O at 1.51–1.64 Å
P ×2 at 0.0938 0.6992 0.2255; neighbours 4 O at 1.49–1.64 Å
P ×2 at 0.0937 0.6293 0.7605; neighbours 4 O at 1.50–1.64 Å
P ×2 at 0.7499 0.4637 0.9590; neighbours 4 O at 1.49–1.62 Å
P ×2 at 0.2445 0.3668 0.0460; neighbours 4 O at 1.49–1.62 Å
P ×2 at 0.4046 0.7002 0.7578; neighbours 4 O at 1.50–1.62 Å
P ×2 at 0.0864 0.4002 0.3165; neighbours 4 O at 1.50–1.63 Å
P ×2 at 0.5854 0.1368 0.7601; neighbours 4 O at 1.51–1.64 Å
O ×2 at 0.0901 0.9995 0.0097; neighbours 1 P at 1.49 Å, 1 Ni at 2.02 Å, 3 K at 2.82–3.41 Å
O ×2 at 0.9959 0.0829 0.3525; neighbours 1 P at 1.50 Å, 3 K at 2.61–2.84 Å
O ×2 at 0.9939 0.1301 0.8369; neighbours 1 P at 1.52 Å, 1 Ni at 2.01 Å, 2 K at 2.66–2.71 Å
O ×2 at 0.2588 0.8805 0.9960; neighbours 1 P at 1.52 Å, 2 Ni at 2.05–2.14 Å, 1 K at 2.80 Å
O ×2 at 0.1714 0.7478 0.1089; neighbours 1 P at 1.52 Å, 2 Ni at 2.04–2.06 Å
O ×2 at 0.6544 0.0803 0.8710; neighbours 1 P at 1.52 Å, 2 Ni at 2.07 Å, 1 K at 3.54 Å
O ×2 at 0.2531 0.6691 0.3183; neighbours 2 P at 1.64 Å, 2 K at 2.84–2.86 Å
O ×2 at 0.5021 0.1357 0.1694; neighbours 1 P at 1.52 Å, 1 Ni at 2.06 Å, 2 K at 2.63–2.69 Å
O ×2 at 0.5032 0.2387 0.3606; neighbours 1 P at 1.50 Å, 4 K at 2.76–2.89 Å
O ×2 at 0.7304 0.4657 0.7833; neighbours 2 P at 1.62–1.64 Å, 2 K at 2.84–2.87 Å
O ×2 at 0.3869 0.0090 0.9770; neighbours 1 P at 1.52 Å, 1 Ni at 2.02 Å, 3 K at 2.92–3.21 Å
O ×2 at 0.3744 0.9462 0.4691; neighbours 1 P at 1.51 Å, 5 K at 2.79–3.34 Å
O ×2 at 0.9994 0.1962 0.1802; neighbours 1 P at 1.51 Å, 1 Ni at 2.07 Å, 2 K at 2.66–3.52 Å
O ×2 at 0.0688 0.8600 0.7304; neighbours 1 P at 1.52 Å, 1 Ni at 2.06 Å, 3 K at 2.68–3.34 Å
O ×2 at 0.4851 0.1012 0.6397; neighbours 1 P at 1.51 Å, 4 K at 2.66–3.37 Å
O ×2 at 0.4333 0.4785 0.7328; neighbours 1 P at 1.52 Å, 1 Ni at 2.08 Å, 3 K at 2.71–3.26 Å
O ×2 at 0.9924 0.7418 0.3305; neighbours 1 P at 1.49 Å, 3 K at 2.57–3.45 Å
O ×2 at 0.9044 0.8286 0.0161; neighbours 1 P at 1.51 Å, 1 Ni at 2.01 Å, 2 K at 2.82–2.92 Å
O ×2 at 0.4958 0.2024 0.8289; neighbours 1 P at 1.52 Å, 1 Ni at 2.00 Å, 2 K at 2.67–2.88 Å
O ×2 at 0.8646 0.8877 0.5267; neighbours 1 P at 1.50 Å, 4 K at 2.72–3.30 Å
O ×2 at 0.7685 0.8641 0.7782; neighbours 2 P at 1.62 Å, 1 K at 2.71 Å
O ×2 at 0.2481 0.6636 0.6744; neighbours 2 P at 1.62 Å, 2 K at 2.78–2.86 Å
O ×2 at 0.3324 0.7562 0.8651; neighbours 1 P at 1.52 Å, 2 Ni at 2.07–2.13 Å, 2 K at 2.76–3.55 Å
O ×2 at 0.0845 0.4846 0.2776; neighbours 1 P at 1.52 Å, 1 Ni at 2.05 Å, 2 K at 2.58–2.67 Å
O ×2 at 0.8263 0.0793 0.1220; neighbours 1 P at 1.53 Å, 2 Ni at 2.06 Å, 1 K at 2.98 Å
O ×2 at 0.6036 0.8242 0.9834; neighbours 1 P at 1.49 Å, 1 Ni at 2.02 Å, 2 K at 2.75–2.84 Å
O ×2 at 0.2546 0.4504 0.0029; neighbours 1 P at 1.52 Å, 2 Ni at 2.06–2.13 Å, 2 K at 2.81–3.50 Å
O ×2 at 0.5679 0.3477 0.7223; neighbours 1 P at 1.52 Å, 1 Ni at 2.07 Å, 2 K at 2.71–2.90 Å
Volume 167.0 Å³ per formula unit, formation energy -2.393 eV/atom